# Crystal structures (computed, from a machine-learned potential, ±0.07 eV per atom)

### Si
Space group Fmmm (No. 69), 16 atoms in the conventional cell
Cell: a = 4.845 Å, b = 5.368 Å, c = 9.344 Å
Si ×8 at 0.0000 0.7738 0.5000; neighbours 5 Si at 2.43–2.51 Å
Si ×8 at 0.5000 0.0000 0.2819; neighbours 4 Si at 2.49–2.51 Å
Volume 15.2 Å³ per formula unit, formation energy 0.38 eV per formula unit

### Sr6Ca2Mn5Fe3O20
Space group P1 (No. 1), 144 atoms in the conventional cell
Cell: a = 10.883 Å, b = 10.941 Å, c = 17.569 Å, α = 108.06 °, β = 107.93 °, γ = 90.01 °
Sr: neighbours 9 O at 2.41–3.04 Å
Ca: neighbours 8 to 9 O at 2.31–3.15 Å
Mn: neighbours 4 to 6 O at 1.81–2.30 Å
Fe: neighbours 6 O at 1.92–2.28 Å
O: neighbours 0 to 2 Mn at 1.81–2.30 Å, 0 to 4 Sr at 2.41–3.04 Å, 0 to 2 Fe at 1.92–2.28 Å, 0 to 4 Ca at 2.31–3.15 Å
Volume 470.4 Å³ per formula unit, formation energy -90.32 eV per formula unit

### SrMgUH24C3O23
Space group P1 (No. 1), 106 atoms in the conventional cell
Cell: a = 6.400 Å, b = 11.157 Å, c = 14.668 Å, α = 89.63 °, β = 87.73 °, γ = 81.16 °
Sr: neighbours 8 O at 2.49–2.72 Å
Mg: neighbours 6 O at 2.04–2.07 Å
U: neighbours 8 O at 1.80–2.47 Å
H: neighbours 1 O at 0.96–0.98 Å
C: neighbours 3 O at 1.25–1.31 Å
O: neighbours 0 to 1 U at 1.80–2.47 Å, 0 to 1 C at 1.25–1.31 Å, 0 to 1 Sr at 2.49–2.72 Å, 0 to 2 H at 0.96–0.98 Å, 0 to 1 Mg at 2.04–2.07 Å
Volume 517.1 Å³ per formula unit, formation energy -82.31 eV per formula unit

# Crystal structures (±0.05 eV per atom)

### LiCoSiO4
Space group C222_1 (No. 20), 28 atoms in the conventional cell
Cell: a = 7.188 Å, b = 7.194 Å, c = 6.473 Å
Li ×4; neighbours 4 O at 1.95–2.00 Å
Co ×4; neighbours 4 O at 1.84–1.86 Å
Si ×4; neighbours 4 O at 1.62 Å
O ×8; neighbours 1 Si at 1.62 Å, 1 Co at 1.86 Å, 1 Li at 2.00 Å
O ×8; neighbours 1 Si at 1.63 Å, 1 Co at 1.84 Å, 1 Li at 1.95 Å
Volume 83.7 Å³ per formula unit, formation energy -15.63 eV per formula unit

### FeH5BP2NO9
Space group P2_1/c (No. 14), 76 atoms in the conventional cell
Cell: a = 9.400 Å, b = 8.194 Å, c = 9.686 Å, β = 102.66 °
Fe ×4; neighbours 6 O at 1.94–2.09 Å
B ×4; neighbours 4 O at 1.46–1.48 Å
P ×4; neighbours 4 O at 1.52–1.56 Å
P ×4; neighbours 4 O at 1.51–1.56 Å
H ×4; neighbours 1 N at 1.02 Å
H ×4; neighbours 1 N at 1.03 Å
H ×4; neighbours 1 N at 1.03 Å
H ×4; neighbours 1 N at 1.02 Å
H ×4; neighbours 1 O at 0.96 Å
N ×4; neighbours 4 H at 1.02 Å
O ×4; neighbours 1 P at 1.52 Å, 1 Fe at 1.97 Å
O ×4; neighbours 1 P at 1.53 Å, 1 Fe at 1.94 Å
O ×4; neighbours 1 P at 1.52 Å, 1 Fe at 2.02 Å
O ×4; neighbours 1 B at 1.46 Å, 1 P at 1.56 Å
O ×4; neighbours 1 P at 1.51 Å, 1 Fe at 1.97 Å
O ×4; neighbours 1 H at 0.96 Å, 1 B at 1.48 Å, 1 Fe at 2.09 Å
O ×4; neighbours 1 B at 1.46 Å, 1 P at 1.55 Å
O ×4; neighbours 1 B at 1.46 Å, 1 P at 1.56 Å
O ×4; neighbours 1 P at 1.51 Å, 1 Fe at 1.99 Å
Volume 182.0 Å³ per formula unit, formation energy -34.75 eV per formula unit